## Relaxed crystal structures (computed, machine-learned potential, ±5 kJ/mol per atom)

Mg6YCu
Space group Amm2 (No. 38), 16 atoms in the conventional cell
Cell: a = 4.899 Å, b = 5.989 Å, c = 12.252 Å
Y ×2 at 0.5000 0.0000 0.1925; neighbours 2 Cu at 3.10 Å, 14 Mg at 3.12–4.08 Å
Mg ×4 at 0.5000 0.2511 0.4373; neighbours 1 Cu at 2.76 Å, 8 Mg at 2.98–3.34 Å, 2 Y at 3.36–3.46 Å
Mg ×4 at 0.0000 0.7472 0.0798; neighbours 2 Cu at 2.92 Å, 6 Mg at 2.96–3.18 Å, 2 Y at 3.19 Å
Mg ×2 at 0.0000 0.0000 0.3498; neighbours 8 Mg at 3.06–3.18 Å, 2 Y at 3.12 Å
Mg ×2 at 0.0000 0.5000 0.2970; neighbours 8 Mg at 3.05–3.34 Å, 2 Cu at 3.22 Å, 4 Y at 4.08 Å
Cu ×2 at 0.5000 0.5000 0.1259; neighbours 8 Mg at 2.76–3.22 Å, 2 Y at 3.10 Å
Volume 179.8 Å³ per formula unit, formation energy 15 kJ/mol

MgCu2Ni4O8
Space group P-1 (No. 2), 15 atoms in the conventional cell
Cell: a = 5.601 Å, b = 5.632 Å, c = 5.812 Å, α = 62.32 °, β = 66.37 °, γ = 68.42 °
Mg ×1 at 0.5000 0.0000 0.0000; neighbours 6 O at 2.02–2.15 Å
Cu ×2 at 0.9963 0.9594 0.7547; neighbours 4 O at 1.86–2.17 Å
Ni ×1 at 0.5000 0.5000 0.5000; neighbours 6 O at 1.84–2.23 Å
Ni ×1 at 0.0000 0.5000 0.5000; neighbours 6 O at 2.00–2.33 Å
Ni ×1 at 0.5000 0.0000 0.5000; neighbours 6 O at 1.87–2.11 Å
Ni ×1 at 0.5000 0.5000 0.0000; neighbours 6 O at 1.95–2.12 Å
O ×2 at 0.2509 0.1872 0.7307; neighbours 3 Ni at 1.89–2.23 Å, 1 Mg at 2.15 Å, 1 Cu at 2.17 Å
O ×2 at 0.2866 0.7100 0.2559; neighbours 3 Ni at 1.90–2.05 Å, 1 Cu at 1.94 Å, 1 Mg at 2.02 Å
O ×2 at 0.7568 0.7783 0.7525; neighbours 1 Cu at 1.97 Å, 1 Mg at 2.09 Å, 3 Ni at 2.11–2.33 Å
O ×2 at 0.3242 0.7104 0.7107; neighbours 3 Ni at 1.84–1.95 Å, 1 Cu at 1.86 Å
Volume 144.9 Å³ per formula unit, formation energy -1743 kJ/mol

* * *

## Relaxed crystal structure (±0.03 eV/atom)

### Ca3Cu2V3O12
Space group C2/c (No. 15), 160 atoms in the conventional cell
Cell: a = 17.440 Å, b = 12.446 Å, c = 12.323 Å, β = 134.53 °
Ca ×4; neighbours 8 O at 2.43–2.45 Å
Ca ×4; neighbours 8 O at 2.42–2.54 Å
Ca ×8; neighbours 8 O at 2.40–2.51 Å
Ca ×8; neighbours 8 O at 2.37–2.57 Å
V ×4; neighbours 4 O at 1.70–1.75 Å
V ×4; neighbours 4 O at 1.71–1.75 Å
V ×8; neighbours 4 O at 1.71–1.76 Å
V ×8; neighbours 4 O at 1.71–1.76 Å
Cu ×4; neighbours 6 O at 1.98–2.27 Å
Cu ×4; neighbours 6 O at 1.98–2.28 Å
Cu ×4; neighbours 6 O at 2.11–2.18 Å
Cu ×4; neighbours 6 O at 2.13–2.17 Å
O ×8; neighbours 1 V at 1.71 Å, 1 Cu at 2.16 Å, 2 Ca at 2.41–2.43 Å
O ×8; neighbours 1 V at 1.71 Å, 1 Cu at 2.18 Å, 2 Ca at 2.41–2.54 Å
O ×8; neighbours 1 V at 1.70 Å, 1 Cu at 2.13 Å, 2 Ca at 2.43–2.51 Å
O ×8; neighbours 1 V at 1.71 Å, 1 Cu at 2.28 Å, 2 Ca at 2.37–2.45 Å
O ×8; neighbours 1 V at 1.76 Å, 1 Cu at 1.98 Å, 2 Ca at 2.44–2.50 Å
O ×8; neighbours 1 V at 1.71 Å, 1 Cu at 2.15 Å, 2 Ca at 2.44–2.50 Å
O ×8; neighbours 1 V at 1.71 Å, 1 Cu at 2.17 Å, 2 Ca at 2.40–2.46 Å
O ×8; neighbours 1 V at 1.76 Å, 1 Cu at 1.98 Å, 2 Ca at 2.44 Å
O ×8; neighbours 1 V at 1.71 Å, 1 Cu at 2.27 Å, 2 Ca at 2.40–2.45 Å
O ×8; neighbours 1 V at 1.71 Å, 1 Cu at 2.11 Å, 2 Ca at 2.45–2.53 Å
O ×8; neighbours 1 V at 1.75 Å, 1 Cu at 2.05 Å, 2 Ca at 2.45 Å
O ×8; neighbours 1 V at 1.75 Å, 1 Cu at 2.03 Å, 2 Ca at 2.42–2.57 Å
Volume 238.4 Å³ per formula unit, formation energy -2.537 eV/atom